## Relaxed crystal structures (computed, ±1.2 kcal/mol per atom)

ErCuGe
Space group P-6m2 (No. 187), 3 atoms in the conventional cell
Cell: a = 4.172 Å, c = 3.639 Å
Er ×1 at 0.3333 0.6667 0.0000
Cu ×1 at 0.6667 0.3333 0.5000
Ge ×1 at 0.0000 0.0000 0.5000
Volume 54.8 Å³ per formula unit, formation energy -50 kcal/mol
Same arrangement of atoms: DyPtP, NdAlSn, LuPtP, TbPtP

ErCu2Ge2
Space group I4/mmm (No. 139), 10 atoms in the conventional cell
Cell: a = 3.987 Å, c = 10.263 Å
Er ×2 at 0.0000 0.0000 0.0000
Cu ×4 at 0.0000 0.5000 0.7500
Ge ×4 at 0.0000 0.0000 0.6178
Volume 81.6 Å³ per formula unit, formation energy -65 kcal/mol
Same arrangement of atoms: SmAg2Si2, NdAg2Si2, TbCr2Si2, SrCd2Ge2

MgCuEr2Ge4O12
Space group P1 (No. 1), 20 atoms in the conventional cell
Cell: a = 5.074 Å, b = 7.232 Å, c = 7.805 Å, α = 68.91 °, β = 88.39 °, γ = 74.97 °
Er ×1 at 0.0674 0.7580 0.4260
Er ×1 at 0.9483 0.2198 0.5849
Mg ×1 at 0.4915 0.9887 0.9952
Cu ×1 at 0.9117 0.2024 0.0004
Ge ×1 at 0.5582 0.8215 0.7281
Ge ×1 at 0.4442 0.1499 0.2666
Ge ×1 at 0.6337 0.5786 0.1956
Ge ×1 at 0.3728 0.4305 0.8182
O ×1 at 0.7977 0.9290 0.5956
O ×1 at 0.2175 0.0562 0.4173
O ×1 at 0.9124 0.5279 0.3424
O ×1 at 0.1115 0.4491 0.6649
O ×1 at 0.4711 0.6557 0.6352
O ×1 at 0.5655 0.3358 0.3110
O ×1 at 0.7204 0.6888 0.9636
O ×1 at 0.6533 0.2168 0.8130
O ×1 at 0.3520 0.7708 0.2014
O ×1 at 0.7272 0.9879 0.2120
O ×1 at 0.2891 0.9917 0.7811
O ×1 at 0.2544 0.2408 0.0476
Volume 257.4 Å³ per formula unit, formation energy -1093 kcal/mol

CuEr2Ge4O12
Space group P-1 (No. 2), 19 atoms in the conventional cell
Cell: a = 4.897 Å, b = 7.150 Å, c = 7.871 Å, α = 66.39 °, β = 87.22 °, γ = 77.60 °
Er ×2 at 0.0465 0.7693 0.4527
Cu ×1 at 0.0000 0.0000 0.0000
Ge ×2 at 0.5392 0.8343 0.7766
Ge ×2 at 0.5799 0.6179 0.2061
O ×2 at 0.7738 0.9348 0.6108
O ×2 at 0.7837 0.5766 0.3952
O ×2 at 0.4131 0.6552 0.7148
O ×2 at 0.7326 0.6997 0.9900
O ×2 at 0.7466 0.2269 0.8062
O ×2 at 0.7523 0.9917 0.2042
Volume 246.4 Å³ per formula unit, formation energy -1070 kcal/mol

CuEr3GeS7
Space group P6_3 (No. 173), 24 atoms in the conventional cell
Cell: a = 9.716 Å, c = 5.761 Å
Er ×6 at 0.3591 0.1360 0.2524
Cu ×2 at 0.0000 0.0000 0.1811
Ge ×2 at 0.3333 0.6667 0.3337
S ×6 at 0.4237 0.9035 0.4952
S ×6 at 0.8969 0.1599 0.7106
S ×2 at 0.6667 0.3333 0.4551
Volume 235.5 Å³ per formula unit, formation energy -473 kcal/mol
Same arrangement of atoms: CuDy3GeS7, AgSm3SiS7, CuSm3GeS7, CuDy3SnSe7

ErCu4In
Space group F-43m (No. 216), 24 atoms in the conventional cell
Cell: a = 7.147 Å
Er ×4 at 0.5000 0.5000 0.5000
In ×4 at 0.7500 0.7500 0.2500
Cu ×16 at 0.3753 0.8753 0.3753
Volume 91.3 Å³ per formula unit, formation energy -46 kcal/mol
Same arrangement of atoms: SmDyFe4, SmErFe4, TiNbCr4, ZrNi4Sn